# Crystal structures (calculated, ±3 kJ/mol per atom)

### Na2Ti2Si2O9
Space group Pbcn (No. 60), 60 atoms in the conventional cell
Cell: a = 8.663 Å, b = 5.206 Å, c = 14.392 Å
Na ×8 at 0.4372 0.3561 0.1533
Ti ×8 at 0.6515 0.8666 0.1695
Si ×8 at 0.3422 0.7970 0.0267
O ×4 at 0.5000 0.9959 0.2500
O ×8 at 0.6809 0.5584 0.2246
O ×8 at 0.2345 0.5618 0.0676
O ×8 at 0.4913 0.2445 0.9280
O ×8 at 0.8332 0.2978 0.5851
Volume 162.3 Å³ per formula unit, formation energy -4440 kJ/mol

### Na2TiSiO5
Space group P-1 (No. 2), 72 atoms in the conventional cell
Cell: a = 8.750 Å, b = 9.784 Å, c = 10.027 Å, α = 89.84 °, β = 89.65 °, γ = 88.69 °
Na ×2 at 0.5235 0.2402 0.5005
Na ×2 at 0.7499 0.2992 0.2324
Na ×2 at 0.9719 0.9864 0.2293
Na ×2 at 0.5084 0.2406 0.0116
Na ×2 at 0.2529 0.2251 0.2222
Na ×2 at 0.2487 0.2259 0.7155
Na ×2 at 0.0461 0.4952 0.2432
Na ×2 at 0.7642 0.2168 0.7405
Ti ×2 at 0.0074 0.7537 0.5669
Ti ×2 at 0.0007 0.2547 0.9817
Ti ×2 at 0.4827 0.5807 0.2468
Ti ×2 at 0.5084 0.0259 0.2541
Si ×2 at 0.7491 0.0047 0.0044
Si ×2 at 0.2478 0.0028 0.4960
Si ×2 at 0.2513 0.4975 0.9929
Si ×2 at 0.2497 0.4874 0.5023
O ×2 at 0.3899 0.0476 0.5899
O ×2 at 0.2049 0.8364 0.0137
O ×2 at 0.3405 0.5820 0.3967
O ×2 at 0.8914 0.8901 0.4651
O ×2 at 0.7020 0.9789 0.1592
O ×2 at 0.3019 0.5500 0.1390
O ×2 at 0.1782 0.3601 0.4226
O ×2 at 0.8969 0.9086 0.9665
O ×2 at 0.3576 0.4265 0.6197
O ×2 at 0.7976 0.6598 0.9853
O ×2 at 0.9933 0.7346 0.1903
O ×2 at 0.6094 0.9651 0.9081
O ×2 at 0.1064 0.5898 0.9377
O ×2 at 0.0032 0.7918 0.7317
O ×2 at 0.4775 0.8001 0.7300
O ×2 at 0.8007 0.1553 0.4802
O ×2 at 0.3008 0.0084 0.3403
O ×2 at 0.5049 0.2474 0.7823
O ×2 at 0.1205 0.5829 0.5755
O ×2 at 0.3882 0.5148 0.8830
Volume 107.3 Å³ per formula unit, formation energy -2483 kJ/mol

### Na2TiSiO5
Space group Pmc2_1 (No. 26), 36 atoms in the conventional cell
Cell: a = 9.143 Å, b = 4.769 Å, c = 9.795 Å
Na ×4 at 0.7513 0.0030 0.5028
Na ×2 at 0.0000 0.0046 0.7513
Na ×2 at 0.5000 0.4038 0.0063
Ti ×2 at 0.0000 0.5363 0.9990
Ti ×2 at 0.5000 0.9740 0.7850
Si ×4 at 0.2498 0.5048 0.7496
O ×4 at 0.1477 0.6429 0.1345
O ×4 at 0.6475 0.2506 0.1829
O ×4 at 0.6492 0.7387 0.3172
O ×2 at 0.0000 0.8214 0.4983
O ×4 at 0.8537 0.6513 0.8637
O ×2 at 0.5000 0.8498 0.9472
Volume 106.8 Å³ per formula unit, formation energy -2527 kJ/mol

### Na4Ti2Si3O12
Space group R-3c (No. 167), 126 atoms in the conventional cell
Cell: a = 8.885 Å, c = 21.341 Å
Na ×18 at 0.9613 0.6667 0.9167
Na ×6 at 0.6667 0.3333 0.8333
Ti ×12 at 0.6667 0.3333 0.6877
Si ×18 at 0.6247 0.6667 0.9167
O ×36 at 0.8600 0.3531 0.6446
O ×36 at 0.6913 0.1725 0.7488
Volume 243.2 Å³ per formula unit, formation energy -5953 kJ/mol

### Na4ZrTiSi3O12
Space group P3 (No. 143), 126 atoms in the conventional cell
Cell: a = 9.033 Å, c = 21.660 Å
Na ×3 at 0.9672 0.6664 0.2466
Na ×3 at 0.9615 0.2986 0.7574
Na ×3 at 0.6340 0.0010 0.5852
Na ×3 at 0.6292 0.6244 0.0812
Na ×3 at 0.2937 0.3328 0.9177
Na ×3 at 0.2984 0.9654 0.4117
Na ×1 at 0.3333 0.6667 0.4993
Na ×1 at 0.3333 0.6667 0.9979
Na ×1 at 0.0000 0.0000 0.8378
Na ×1 at 0.0000 0.0000 0.3275
Na ×1 at 0.6667 0.3333 0.1658
Na ×1 at 0.6667 0.3333 0.6717
Zr ×1 at 0.3333 0.6667 0.3501
Zr ×1 at 0.3333 0.6667 0.6489
Zr ×1 at 0.3333 0.6667 0.1432
Zr ×1 at 0.0000 0.0000 0.6917
Zr ×1 at 0.0000 0.0000 0.4769
Zr ×1 at 0.6667 0.3333 0.5215
Ti ×1 at 0.3333 0.6667 0.8566
Ti ×1 at 0.0000 0.0000 0.1835
Ti ×1 at 0.0000 0.0000 0.9786
Ti ×1 at 0.6667 0.3333 0.0203
Ti ×1 at 0.6667 0.3333 0.3112
Ti ×1 at 0.6667 0.3333 0.8173
Si ×3 at 0.6372 0.6666 0.2469
Si ×3 at 0.6252 0.9639 0.7554
Si ×3 at 0.2957 0.9991 0.5845
Si ×3 at 0.2913 0.2871 0.0805
Si ×3 at 0.9591 0.3339 0.9186
Si ×3 at 0.9590 0.6248 0.4141
O ×3 at 0.5436 0.6920 0.3067
O ×3 at 0.5196 0.8418 0.8138
O ×3 at 0.1248 0.6434 0.6930
O ×3 at 0.1226 0.4842 0.1873
O ×3 at 0.1990 0.0122 0.6456
O ×3 at 0.1910 0.1745 0.1410
O ×3 at 0.8141 0.9915 0.0203
O ×3 at 0.8005 0.8124 0.5231
O ×3 at 0.8590 0.3519 0.9787
O ×3 at 0.8685 0.5233 0.4769
O ×3 at 0.4824 0.3265 0.3549
O ×3 at 0.4748 0.1594 0.8591
O ×3 at 0.3569 0.5031 0.4138
O ×3 at 0.3572 0.8529 0.9169
O ×3 at 0.3099 0.8282 0.5841
O ×3 at 0.3059 0.4737 0.0800
O ×3 at 0.0210 0.8325 0.7563
O ×3 at 0.0157 0.1777 0.2431
O ×3 at 0.9786 0.1646 0.9189
O ×3 at 0.9756 0.8116 0.4117
O ×3 at 0.6922 0.1728 0.0806
O ×3 at 0.6840 0.5169 0.5858
O ×3 at 0.6564 0.4985 0.2510
O ×3 at 0.6446 0.1517 0.7578
Volume 255.1 Å³ per formula unit, formation energy -6097 kJ/mol

### Na3TmSi2O7
Space group P6_3 (No. 173), 78 atoms in the conventional cell
Cell: a = 9.345 Å, c = 13.652 Å
Na ×6 at 0.0137 0.6828 0.8939
Na ×2 at 0.0000 0.0000 0.9819
Na ×6 at 0.3307 0.0155 0.0710
Na ×2 at 0.3333 0.6667 0.7312
Na ×2 at 0.3333 0.6667 0.2094
Tm ×2 at 0.3333 0.6667 0.9611
Tm ×2 at 0.0000 0.0000 0.7322
Tm ×2 at 0.3333 0.6667 0.5004
Si ×6 at 0.6725 0.6537 0.8419
Si ×6 at 0.9810 0.3278 0.6232
O ×6 at 0.9531 0.8024 0.1214
O ×6 at 0.8267 0.2705 0.5484
O ×6 at 0.3168 0.4194 0.2327
O ×6 at 0.2689 0.4379 0.4196
O ×6 at 0.6101 0.1252 0.1033
O ×6 at 0.4843 0.6090 0.8608
O ×6 at 0.8508 0.0502 0.3420
Volume 172.1 Å³ per formula unit, formation energy -3798 kJ/mol